Relaxed crystal structures (computed, machine-learned potential, ±0.04 eV per atom)

Na4UC3O11
Space group C2/c (No. 15), 152 atoms in the conventional cell
Cell: a = 16.029 Å, b = 9.293 Å, c = 12.717 Å, β = 92.60 °
Na ×8 at 0.4356 0.1282 0.6417
Na ×8 at 0.7863 0.0856 0.8845
Na ×4 at 0.5000 0.5018 0.2500
Na ×8 at 0.6595 0.2243 0.3935
Na ×4 at 0.5000 0.5000 0.5000
U ×8 at 0.6662 0.0097 0.1305
C ×8 at 0.8364 0.0945 0.1227
C ×8 at 0.5348 0.2128 0.1279
C ×8 at 0.6249 0.2910 0.6329
O ×8 at 0.2242 0.1881 0.3769
O ×8 at 0.5224 0.6952 0.8804
O ×8 at 0.6591 0.9875 0.4871
O ×8 at 0.4252 0.8097 0.3368
O ×8 at 0.6769 0.9873 0.7739
O ×8 at 0.5890 0.6286 0.3857
O ×8 at 0.8944 0.0783 0.3680
O ×8 at 0.3866 0.2470 0.3606
O ×8 at 0.3043 0.2437 0.8979
O ×8 at 0.1891 0.0379 0.8700
O ×8 at 0.5216 0.9246 0.6256
Volume 236.5 Å³ per formula unit, formation energy −42.33 eV per formula unit

Na3YC3O9
Space group Ama2 (No. 40), 64 atoms in the conventional cell
Cell: a = 9.805 Å, b = 10.844 Å, c = 7.005 Å
Na ×4 at 0.2500 0.0193 0.3868
Na ×4 at 0.2500 0.2970 0.5004
Na ×4 at 0.0000 0.0000 0.0713
Y ×4 at 0.2500 0.7282 0.4992
C ×4 at 0.2500 0.0129 0.7730
C ×8 at 0.0014 0.7930 0.3262
O ×4 at 0.2500 0.9125 0.6788
O ×4 at 0.2500 0.1185 0.6921
O ×8 at 0.0131 0.6912 0.4150
O ×4 at 0.2500 0.0116 0.9594
O ×8 at 0.1143 0.1685 0.2657
O ×8 at 0.1100 0.8586 0.3030
Volume 186.2 Å³ per formula unit, formation energy −35.95 eV per formula unit

NaYC4O10
Space group P2_1 (No. 4), 32 atoms in the conventional cell
Cell: a = 6.556 Å, b = 10.376 Å, c = 6.723 Å, β = 116.20 °
Na ×2 at 0.6716 0.7078 0.3154
Y ×2 at 0.2942 0.9682 0.2136
C ×2 at 0.2485 0.9448 0.6917
C ×2 at 0.7609 0.9546 0.1195
C ×2 at 0.1602 0.6589 0.0064
C ×2 at 0.5502 0.2661 0.3746
O ×2 at 0.2384 0.0085 0.5303
O ×2 at 0.2004 0.9875 0.8387
O ×2 at 0.6890 0.0683 0.0061
O ×2 at 0.6283 0.9112 0.1905
O ×2 at 0.2681 0.7489 0.1293
O ×2 at 0.9532 0.6438 0.8996
O ×2 at 0.4725 0.3382 0.4719
O ×2 at 0.5195 0.1488 0.3408
O ×2 at 0.9351 0.9005 0.1343
O ×2 at 0.6890 0.3171 0.2852
Volume 205.2 Å³ per formula unit, formation energy −31.64 eV per formula unit

* * *

Relaxed crystal structures (±0.05 eV/atom)

### NaYC4O10
Space group P2_1 (No. 4), 32 atoms in the conventional cell
Cell: a = 5.073 Å, b = 12.032 Å, c = 6.546 Å, β = 98.29 °
Na ×2; neighbours 7 O at 2.35–3.01 Å
Y ×2; neighbours 9 O at 2.26–2.85 Å
C ×2; neighbours 2 O at 1.15 Å
C ×2; neighbours 3 O at 1.27–1.30 Å
C ×2; neighbours 2 O at 1.15 Å
C ×2; neighbours 3 O at 1.27–1.29 Å
O ×2; neighbours 1 C at 1.15 Å, 1 Na at 2.48 Å
O ×2; neighbours 1 C at 1.16 Å, 1 Y at 2.69 Å
O ×2; neighbours 1 C at 1.30 Å, 2 Y at 2.49–2.59 Å
O ×2; neighbours 1 C at 1.27 Å, 1 Y at 2.31 Å, 1 Na at 2.41 Å
O ×2; neighbours 1 C at 1.15 Å, 2 Na at 2.58–3.01 Å
O ×2; neighbours 1 C at 1.16 Å, 1 Y at 2.85 Å
O ×2; neighbours 1 C at 1.29 Å, 1 Y at 2.36 Å, 1 Na at 2.66 Å
O ×2; neighbours 1 C at 1.29 Å, 1 Y at 2.31 Å, 1 Na at 2.47 Å
O ×2; neighbours 1 C at 1.28 Å, 1 Y at 2.33 Å, 1 Na at 2.35 Å
O ×2; neighbours 1 C at 1.27 Å, 1 Y at 2.26 Å
Volume 197.7 Å³ per formula unit, formation energy -1.964 eV/atom

### Na2PdC2
Space group P-3m1 (No. 164), 5 atoms in the conventional cell
Cell: a = 4.409 Å, c = 5.278 Å
Na ×2; neighbours 3 C at 2.60 Å, 3 Pd at 2.94 Å, 6 Na at 3.45–3.90 Å
Pd ×1; neighbours 2 C at 2.01 Å, 6 Na at 2.94 Å
C ×2; neighbours 1 C at 1.26 Å, 1 Pd at 2.01 Å, 3 Na at 2.60 Å
Volume 88.8 Å³ per formula unit, formation energy -0.010 eV/atom

### RbNa2C
Space group P-3m1 (No. 164), 4 atoms in the conventional cell
Cell: a = 4.694 Å, c = 6.273 Å
Rb ×1; neighbours 2 C at 3.14 Å, 12 Na at 3.91–4.39 Å, 6 Rb at 4.69 Å
Na ×2; neighbours 3 C at 2.73 Å, 3 Na at 2.78 Å, 6 Rb at 3.91–4.39 Å
C ×1; neighbours 6 Na at 2.73 Å, 2 Rb at 3.14 Å
Volume 119.7 Å³ per formula unit, formation energy 0.959 eV/atom

### NbC
Space group Fm-3m (No. 225), 8 atoms in the conventional cell
Cell: a = 4.461 Å
Nb ×4; neighbours 6 C at 2.23 Å, 12 Nb at 3.15 Å
C ×4; neighbours 6 Nb at 2.23 Å
Volume 22.2 Å³ per formula unit, formation energy -0.675 eV/atom